# Relaxed crystal structure (calculated, ±6 kJ/mol per atom)

AlTh2H4
Space group I4/mcm (No. 140), 28 atoms in the conventional cell
Cell: a = 7.572 Å, c = 6.481 Å
Th ×8 at 0.1648 0.3352 0.5000
Al ×4 at 0.0000 0.0000 0.7500
H ×16 at 0.6288 0.8712 0.3497
Volume 92.9 Å³ per formula unit, formation energy -326 kJ/mol